# Relaxed crystal structures (calculated, ±0.03 eV per atom)

In4Bi2S9
Space group P2_1/m (No. 11), 30 atoms in the conventional cell
Cell: a = 11.092 Å, b = 3.890 Å, c = 16.180 Å, β = 94.00 °
In ×2; neighbours 6 S at 2.55–2.67 Å
In ×2; neighbours 6 S at 2.50–2.78 Å
In ×2; neighbours 5 S at 2.43–3.13 Å
In ×2; neighbours 6 S at 2.52–2.71 Å
Bi ×2; neighbours 7 S at 2.62–3.29 Å
Bi ×2; neighbours 5 S at 2.56–3.01 Å
S ×2; neighbours 3 In at 2.55–2.61 Å, 2 Bi at 3.29 Å
S ×2; neighbours 1 In at 2.64 Å, 2 Bi at 2.66 Å
S ×2; neighbours 3 In at 2.43–2.55 Å
S ×2; neighbours 3 Bi at 2.62–3.12 Å, 2 In at 2.71 Å
S ×2; neighbours 3 Bi at 2.56–3.01 Å, 2 In at 2.78 Å
S ×2; neighbours 4 In at 2.54–2.65 Å
S ×2; neighbours 3 In at 2.50–2.52 Å
S ×2; neighbours 3 In at 2.46–2.67 Å
S ×2; neighbours 2 In at 2.60–3.13 Å, 2 Bi at 2.68 Å
Volume 348.2 Å³ per formula unit, formation energy −8.99 eV per formula unit

In4Bi3S10
Space group P-1 (No. 2), 68 atoms in the conventional cell
Cell: a = 7.621 Å, b = 11.513 Å, c = 17.680 Å, α = 82.01 °, β = 89.96 °, γ = 89.98 °
In ×2; neighbours 6 S at 2.51–2.68 Å
In ×2; neighbours 6 S at 2.57–2.83 Å
In ×2; neighbours 6 S at 2.56–2.79 Å
In ×2; neighbours 6 S at 2.53–2.69 Å
In ×2; neighbours 6 S at 2.54–2.69 Å
In ×2; neighbours 6 S at 2.57–2.64 Å
In ×2; neighbours 6 S at 2.52–2.67 Å
In ×2; neighbours 6 S at 2.57–2.64 Å
Bi ×2; neighbours 5 S at 2.61–3.34 Å
Bi ×2; neighbours 5 S at 2.59–3.35 Å
Bi ×2; neighbours 8 S at 2.65–3.23 Å
Bi ×2; neighbours 8 S at 2.65–3.37 Å
Bi ×2; neighbours 7 S at 2.68–3.21 Å
Bi ×2; neighbours 7 S at 2.68–3.21 Å
S ×2; neighbours 4 In at 2.52–2.63 Å
S ×2; neighbours 2 In at 2.59 Å, 2 Bi at 2.59–3.24 Å
S ×2; neighbours 5 Bi at 2.69–3.19 Å
S ×2; neighbours 3 In at 2.57–2.62 Å, 1 Bi at 3.34 Å
S ×2; neighbours 4 In at 2.51–2.64 Å
S ×2; neighbours 3 In at 2.56–2.63 Å, 1 Bi at 3.35 Å
S ×2; neighbours 3 In at 2.57–2.61 Å, 2 Bi at 3.21 Å
S ×2; neighbours 3 Bi at 2.65–2.70 Å
S ×2; neighbours 3 In at 2.54–2.64 Å, 2 Bi at 3.23–3.36 Å
S ×2; neighbours 4 In at 2.60–2.79 Å
S ×2; neighbours 2 In at 2.61 Å, 3 Bi at 2.68–3.21 Å
S ×2; neighbours 2 In at 2.62 Å, 3 Bi at 2.68–3.21 Å
S ×2; neighbours 3 Bi at 2.67–2.71 Å
S ×2; neighbours 3 In at 2.56–2.67 Å, 2 Bi at 2.96 Å
S ×2; neighbours 4 In at 2.65–2.83 Å, 2 Bi at 3.12 Å
S ×2; neighbours 3 In at 2.53–2.63 Å, 2 Bi at 3.23–3.37 Å
S ×2; neighbours 3 In at 2.57–2.62 Å, 2 Bi at 3.18 Å
S ×2; neighbours 3 In at 2.54–2.68 Å, 2 Bi at 2.97 Å
S ×2; neighbours 3 Bi at 2.65–2.70 Å
S ×2; neighbours 2 In at 2.60 Å, 2 Bi at 2.61–3.10 Å
Volume 384.1 Å³ per formula unit, formation energy −9.50 eV per formula unit

InBiSe3
Space group R3m (No. 160), 15 atoms in the conventional cell
Cell: a = 4.020 Å, c = 28.197 Å
In ×3; neighbours 6 Se at 2.67–2.89 Å
Bi ×3; neighbours 6 Se at 2.82–3.08 Å
Se ×3; neighbours 3 In at 2.67 Å
Se ×3; neighbours 3 Bi at 2.82 Å
Se ×3; neighbours 3 In at 2.89 Å, 3 Bi at 3.08 Å
Volume 131.5 Å³ per formula unit, formation energy −2.34 eV per formula unit

InBi3Se6
Space group R3m (No. 160), 30 atoms in the conventional cell
Cell: a = 4.073 Å, c = 56.751 Å
In ×3; neighbours 6 Se at 2.67–2.92 Å
Bi ×3; neighbours 6 Se at 2.85–3.04 Å
Bi ×3; neighbours 6 Se at 2.84–3.06 Å
Bi ×3; neighbours 6 Se at 2.83–3.08 Å
Se ×3; neighbours 3 Bi at 2.84 Å
Se ×3; neighbours 3 Bi at 2.83 Å
Se ×3; neighbours 3 In at 2.67 Å
Se ×3; neighbours 3 Bi at 2.85 Å
Se ×3; neighbours 6 Bi at 3.04–3.06 Å
Se ×3; neighbours 3 In at 2.92 Å, 3 Bi at 3.08 Å
Volume 271.8 Å³ per formula unit, formation energy −3.83 eV per formula unit

InBi3Te4
Space group Pm (No. 6), 24 atoms in the conventional cell
Cell: a = 7.537 Å, b = 4.338 Å, c = 23.956 Å, β = 90.15 °
In ×1; neighbours 6 Te at 2.89–3.18 Å
In ×1; neighbours 6 Te at 2.89–3.17 Å
In ×1; neighbours 6 Te at 2.92–3.14 Å
Bi ×1; neighbours 6 Te at 3.00–3.27 Å
Bi ×1; neighbours 3 Bi at 3.04 Å, 3 Te at 3.54 Å
Bi ×1; neighbours 3 Bi at 3.04 Å, 3 Te at 3.51–3.54 Å
Bi ×1; neighbours 3 Bi at 3.04 Å, 3 Te at 3.53 Å
Bi ×1; neighbours 3 Bi at 3.04 Å, 3 Te at 3.52–3.54 Å
Bi ×1; neighbours 6 Te at 3.06–3.24 Å
Bi ×1; neighbours 6 Te at 3.06–3.24 Å
Bi ×1; neighbours 6 Te at 3.08–3.17 Å
Bi ×1; neighbours 6 Te at 3.06–3.27 Å
Te ×1; neighbours 1 In at 3.14 Å, 5 Bi at 3.17–3.26 Å
Te ×1; neighbours 2 In at 3.11 Å, 4 Bi at 3.16–3.27 Å
Te ×1; neighbours 3 In at 3.12–3.17 Å, 3 Bi at 3.22 Å
Te ×1; neighbours 3 In at 3.13–3.18 Å, 3 Bi at 3.21–3.24 Å
Te ×1; neighbours 3 In at 2.89 Å
Te ×1; neighbours 3 In at 2.89 Å
Te ×1; neighbours 2 In at 2.92 Å, 1 Bi at 3.00 Å
Te ×1; neighbours 1 In at 2.95 Å, 2 Bi at 3.02 Å
Te ×1; neighbours 6 Bi at 3.06–3.54 Å
Te ×1; neighbours 6 Bi at 3.06–3.54 Å
Te ×1; neighbours 6 Bi at 3.08–3.54 Å
Te ×1; neighbours 6 Bi at 3.06–3.54 Å
Volume 261.1 Å³ per formula unit, formation energy −1.62 eV per formula unit

In3BiTe4
Space group I422 (No. 97), 16 atoms in the conventional cell
Cell: a = 8.285 Å, c = 7.173 Å
In ×4; neighbours 4 Te at 2.83 Å
In ×2; neighbours 2 Bi at 3.59 Å
Bi ×2; neighbours 8 Te at 3.51 Å, 2 In at 3.59 Å
Te ×8; neighbours 2 In at 2.83 Å, 2 Bi at 3.51 Å
Volume 246.2 Å³ per formula unit, formation energy −1.84 eV per formula unit

# Relaxed crystal structures (±1.2 kcal/mol per atom)

TlIn2Bi
Space group I4/mmm (No. 139), 8 atoms in the conventional cell
Cell: a = 4.982 Å, c = 9.042 Å
Tl ×2 at 0.0000 0.0000 0.0000; neighbours 8 In at 3.36 Å, 4 Bi at 3.52 Å
In ×4 at 0.0000 0.5000 0.2500; neighbours 4 Tl at 3.36 Å, 4 Bi at 3.36 Å, 4 In at 3.52 Å
Bi ×2 at 0.5000 0.5000 0.0000; neighbours 8 In at 3.36 Å, 4 Tl at 3.52 Å
Volume 112.2 Å³ per formula unit, formation energy 0 kcal/mol
Same arrangement of atoms: Ni2CuAl, IrAuZn2, MgFePt2, NiPt2Ga

IrBi4
Space group R-3m (No. 166), 135 atoms in the conventional cell
Cell: a = 26.089 Å, c = 7.136 Å
Bi ×36 at 0.4900 0.0977 0.1478; neighbours 2 Ir at 2.79–2.89 Å, 5 Bi at 3.07–3.59 Å
Bi ×36 at 0.4136 0.9525 0.2854; neighbours 2 Ir at 2.82–2.85 Å, 5 Bi at 3.14–3.59 Å
Bi ×18 at 0.5542 0.2771 0.6557; neighbours 2 Ir at 2.83 Å, 7 Bi at 3.33–3.59 Å
Bi ×18 at 0.1747 0.0873 0.2492; neighbours 2 Ir at 2.83 Å, 5 Bi at 3.14–3.50 Å
Ir ×18 at 0.1682 0.0000 0.5000; neighbours 8 Bi at 2.79–2.85 Å
Ir ×9 at 0.1667 0.3333 0.3333; neighbours 8 Bi at 2.82–2.89 Å
Volume 155.8 Å³ per formula unit, formation energy 10 kcal/mol

Bi12Ir12O41
Space group P3m1 (No. 156), 195 atoms in the conventional cell
Cell: a = 7.249 Å, c = 53.255 Å
Bi: neighbours 7 to 8 O at 2.06–2.59 Å
Ir: neighbours 6 O at 1.98–2.02 Å
O: neighbours 0 to 2 Ir at 1.98–2.02 Å, 2 to 4 Bi at 2.06–2.59 Å
Volume 807.8 Å³ per formula unit, formation energy -1511 kcal/mol
Same arrangement of atoms: Bi12Rh12O41

Bi3IrO2
Space group Pnma (No. 62), 24 atoms in the conventional cell
Cell: a = 9.884 Å, b = 3.693 Å, c = 12.874 Å
Bi ×4 at 0.7935 0.7500 0.0988; neighbours 1 O at 2.19 Å
Bi ×4 at 0.9027 0.7500 0.8044; neighbours 1 O at 2.16 Å
Bi ×4 at 0.8740 0.7500 0.4007; neighbours 5 O at 2.33–2.55 Å
Ir ×4 at 0.5935 0.7500 0.4650; neighbours 2 Ir at 2.76 Å
O ×4 at 0.1048 0.7500 0.4899; neighbours 4 Bi at 2.19–2.55 Å
O ×4 at 0.6859 0.7500 0.7829; neighbours 3 Bi at 2.16–2.46 Å
Volume 117.5 Å³ per formula unit, formation energy -60 kcal/mol

Bi2Ir2O7
Space group Fd-3m (No. 227), 88 atoms in the conventional cell, origin choice 2
Cell: a = 10.289 Å
Bi ×16 at 0.5000 0.7500 0.2500; neighbours 8 O at 2.23–2.52 Å
Ir ×16 at 0.0000 0.7500 0.2500; neighbours 6 O at 2.00 Å
O ×48 at 0.8750 0.8750 0.5811; neighbours 2 Ir at 2.00 Å, 2 Bi at 2.52 Å
O ×8 at 0.6250 0.6250 0.1250; neighbours 4 Bi at 2.23 Å
Volume 136.1 Å³ per formula unit, formation energy -258 kcal/mol
Same arrangement of atoms: Tb2Pt2O7, Pr2Zr2O7, Pb2Ir2O7, Ho2V2O7

BiIrS
Space group P2_13 (No. 198), 12 atoms in the conventional cell
Cell: a = 6.126 Å
Bi ×4 at 0.6294 0.1294 0.3706; neighbours 4 S at 2.62–3.37 Å, 3 Ir at 2.66 Å
Ir ×4 at 0.9781 0.4781 0.0219; neighbours 3 S at 2.44 Å, 3 Bi at 2.66 Å
S ×4 at 0.3821 0.8821 0.6179; neighbours 3 Ir at 2.44 Å, 4 Bi at 2.62–3.37 Å
Volume 57.5 Å³ per formula unit, formation energy -21 kcal/mol